# Ca2CoWO6 polymorphs (computed, ±1.5 kcal/mol)

a) P2_1/c, 115.1 Å³ per formula unit, energy above the lowest 0.0 kcal/mol; a = 5.388 Å, b = 5.568 Å, c = 9.349 Å, β = 124.8 °
   Ca (0.234, 0.945, 0.247): 8 O at 2.32–2.73 Å
   Co (0.000, 0.000, 0.500): 6 O at 2.06–2.10 Å
   W (0.500, 0.000, 0.000): 6 O at 1.91 Å
   O (0.739, 0.717, 0.051): 1 W at 1.92 Å, 1 Co at 2.10 Å, 3 Ca at 2.35–2.73 Å
   O (0.168, 0.807, 0.956): 1 W at 1.92 Å, 1 Co at 2.09 Å, 3 Ca at 2.34–2.65 Å
   O (0.352, 0.530, 0.260): 1 W at 1.91 Å, 1 Co at 2.06 Å, 2 Ca at 2.32–2.38 Å

b) C2/m, 116.0 Å³ per formula unit, energy above the lowest 5.7 kcal/mol; a = 9.441 Å, b = 5.476 Å, c = 5.492 Å, β = 125.2 °
   Ca (0.750, 0.500, 0.267): 11 O at 2.30–3.10 Å
   Co (0.500, 0.000, 0.000): 6 O at 2.06–2.09 Å
   W (0.000, 0.000, 0.500): 6 O at 1.91 Å
   O (0.554, 0.742, 0.315): 1 W at 1.91 Å, 1 Co at 2.06 Å, 4 Ca at 2.41–3.10 Å
   O (0.763, 0.000, 0.165): 1 W at 1.91 Å, 1 Co at 2.09 Å, 3 Ca at 2.30–2.81 Å

c) R3, 116.4 Å³ per formula unit, energy above the lowest 6.6 kcal/mol; a = 5.503 Å, c = 13.318 Å
   Ca (0.333, 0.667, 0.929): 9 O at 2.31–2.90 Å
   Ca (0.333, 0.667, 0.431): 9 O at 2.33–2.98 Å
   Co (0.333, 0.667, 0.171): 6 O at 2.05–2.09 Å
   W (0.667, 0.333, 0.336): 6 O at 1.90–1.93 Å
   O (0.679, 0.760, 0.080): 1 W at 1.90 Å, 1 Co at 2.09 Å, 3 Ca at 2.33–2.90 Å
   O (0.978, 0.571, 0.250): 1 W at 1.93 Å, 1 Co at 2.05 Å, 3 Ca at 2.31–2.98 Å


# Ca2Cr2O5 polymorphs (±6 kJ/mol)

A) Pbam, 103.7 Å³ per formula unit, energy above the lowest 4.8 kJ/mol; a = 5.379 Å, b = 9.921 Å, c = 3.887 Å
   Ca (0.197, 0.873, 0.500): 10 O at 2.36–3.02 Å
   Cr (0.233, 0.630, 0.000): 5 O at 1.87–1.95 Å
   O (0.500, 0.500, 0.000): 2 Cr at 1.93 Å, 4 Ca at 2.55 Å
   O (0.099, 0.296, 0.000): 2 Cr at 1.87–1.93 Å, 4 Ca at 2.36–3.02 Å
   O (0.284, 0.113, 0.500): 2 Cr at 1.95 Å, 4 Ca at 2.42–2.79 Å
B) Ima2, 109.2 Å³ per formula unit, energy above the lowest 0.0 kJ/mol; a = 14.900 Å, b = 5.505 Å, c = 5.325 Å
   Ca (0.604, 0.021, 0.488): 8 O at 2.36–2.79 Å
   Cr (0.000, 0.500, 0.483): 6 O at 1.92–2.04 Å
   Cr (0.750, 0.934, 0.035): 4 O at 1.87–1.91 Å
   O (0.987, 0.752, 0.234): 2 Cr at 1.92 Å, 4 Ca at 2.41–2.54 Å
   O (0.635, 0.057, 0.973): 2 Cr at 1.87–2.04 Å, 3 Ca at 2.37–2.79 Å
   O (0.750, 0.883, 0.390): 2 Cr at 1.90 Å, 2 Ca at 2.36 Å


# Ca2Cr3O8 polymorphs (±2 kcal/mol)

1) P-1, 151.0 Å³ per formula unit, energy above the lowest 0.0 kcal/mol
   Ca: 6 O at 2.29–2.43 Å
   Cr: 6 O at 1.86–1.94 Å
   Cr: 6 O at 1.77–2.06 Å
   O: 2 Cr at 1.77–1.96 Å, 1 Ca at 2.30 Å
   O: 3 Cr at 1.94–2.06 Å, 1 Ca at 2.30 Å
   O: 2 Cr at 1.85–1.93 Å, 2 Ca at 2.29–2.39 Å
   O: 2 Cr at 1.86–1.94 Å, 2 Ca at 2.29–2.43 Å

2) P6_3mc, 156.9 Å³ per formula unit, energy above the lowest 31.4 kcal/mol
   Ca: 6 O at 2.32–2.34 Å
   Ca: 4 O at 2.14–2.21 Å
   Cr: 6 O at 1.87–2.02 Å
   O: 2 Cr at 1.87 Å, 1 Ca at 2.32 Å
   O: 2 Cr at 1.93 Å, 2 Ca at 2.14–2.34 Å
   O: 3 Cr at 1.96 Å
   O: 3 Cr at 2.02 Å, 1 Ca at 2.21 Å